# Crystal structures (calculated, from a machine-learned potential, ±1.2 kcal/mol per atom)

### La23Ni7Cd4
Space group P6_3mc (No. 186), 68 atoms in the conventional cell
Cell: a = 10.055 Å, c = 22.723 Å
La ×6 at 0.4098 0.2049 0.2214; neighbours 3 Ni at 2.90–3.79 Å, 2 Cd at 3.63 Å, 10 La at 3.70–3.87 Å
La ×6 at 0.5879 0.7939 0.4472; neighbours 2 Ni at 2.83–2.93 Å, 2 Cd at 3.66 Å, 10 La at 3.72–3.86 Å
La ×6 at 0.4194 0.2097 0.4909; neighbours 1 Cd at 3.45 Å, 11 La at 3.56–4.12 Å, 2 Ni at 3.61 Å
La ×6 at 0.7475 0.8737 0.1339; neighbours 4 Ni at 2.87–3.66 Å, 1 Cd at 3.45 Å, 10 La at 3.56–3.87 Å
La ×6 at 0.9153 0.4576 0.3562; neighbours 2 Cd at 3.45 Å, 2 Ni at 3.46–3.64 Å, 10 La at 3.59–3.79 Å
La ×2 at 0.0000 0.0000 0.4936; neighbours 3 Ni at 2.92 Å, 3 Cd at 3.51 Å, 9 La at 3.65–3.87 Å
La ×6 at 0.9204 0.4602 0.0864; neighbours 3 Ni at 2.99–3.04 Å, 11 La at 3.76–3.86 Å
La ×6 at 0.5970 0.7985 0.2834; neighbours 3 Ni at 2.92 Å, 3 Cd at 3.52–3.59 Å, 9 La at 3.59–3.98 Å
La ×2 at 0.3333 0.6667 0.1452; neighbours 3 Ni at 2.95 Å, 12 La at 3.62–4.12 Å
Cd ×2 at 0.0000 0.0000 0.2507; neighbours 3 Cd at 3.12 Å, 9 La at 3.45–3.63 Å
Cd ×6 at 0.2097 0.1048 0.3619; neighbours 3 Cd at 3.12–3.16 Å, 9 La at 3.45–3.66 Å
Ni ×6 at 0.0424 0.5212 0.2119; neighbours 9 La at 2.90–3.66 Å
Ni ×2 at 0.3333 0.6667 0.3629; neighbours 9 La at 2.92–3.64 Å
Ni ×6 at 0.2840 0.1420 0.0616; neighbours 9 La at 2.83–3.79 Å
Volume 994.8 Å³ per formula unit, formation energy −167 kcal/mol
Same arrangement of atoms: Mg4Nd23Ru7, Pr23Ni7Cd4, La23Pt7Cd4, Pr23Ir7Cd4

---

### LaNi2Cd20
Space group Fd-3m (No. 227), 184 atoms in the conventional cell, origin choice 2
Cell: a = 15.495 Å
La ×8 at 0.3750 0.3750 0.3750; neighbours 16 Cd at 3.35–3.42 Å
Cd ×96 at 0.1748 0.3095 0.3095; neighbours 10 Cd at 2.87–3.31 Å, 1 Ni at 3.01 Å, 1 La at 3.42 Å
Cd ×48 at 0.3750 0.8750 0.2387; neighbours 2 Ni at 2.74 Å, 10 Cd at 2.91–3.05 Å
Cd ×16 at 0.5000 0.2500 0.2500; neighbours 12 Cd at 3.31 Å, 2 La at 3.35 Å
Ni ×16 at 0.0000 0.2500 0.2500; neighbours 12 Cd at 2.74–3.01 Å
Volume 465.1 Å³ per formula unit, formation energy −67 kcal/mol
Same arrangement of atoms: UIr2Zn20, TbNi2Cd20, TbFe2Zn20, NdNi2Cd20

---

### La4NiCd
Space group F-43m (No. 216), 96 atoms in the conventional cell
Cell: a = 14.144 Å
La ×16 at 0.3484 0.8484 0.3484; neighbours 3 Ni at 2.92 Å, 3 Cd at 3.56 Å, 9 La at 3.62–3.94 Å
La ×24 at 0.6920 0.5000 0.5000; neighbours 2 Ni at 2.93 Å, 2 Cd at 3.61 Å, 10 La at 3.74–3.84 Å
La ×24 at 0.5631 0.7500 0.2500; neighbours 2 Cd at 3.45 Å, 2 Ni at 3.62 Å, 10 La at 3.62–3.74 Å
Cd ×16 at 0.0780 0.0780 0.0780; neighbours 3 Cd at 3.12 Å, 9 La at 3.45–3.61 Å
Ni ×16 at 0.1423 0.6423 0.1423; neighbours 9 La at 2.92–3.62 Å
Volume 176.8 Å³ per formula unit, formation energy −31 kcal/mol
Same arrangement of atoms: Y4PtCd, MgDy4Co, MgTm4Co, MgSm4Pd

---

### CdLaO3
Space group P1 (No. 1), 5 atoms in the conventional cell
Cell: a = 4.214 Å, b = 4.283 Å, c = 4.405 Å, α = 87.51 °, β = 88.40 °, γ = 86.22 °
La ×1 at 0.9372 0.9003 0.9234; neighbours 6 O at 2.38–2.55 Å
Cd ×1 at 0.4915 0.4923 0.4668; neighbours 6 O at 2.20–2.56 Å
O ×1 at 0.6433 0.3985 0.9868; neighbours 2 Cd at 2.24–2.41 Å, 2 La at 2.42–2.55 Å
O ×1 at 0.4351 0.0329 0.6983; neighbours 2 Cd at 2.20–2.56 Å, 2 La at 2.39 Å
O ×1 at 0.9929 0.6759 0.4248; neighbours 2 Cd at 2.20–2.30 Å, 2 La at 2.38–2.43 Å
Volume 79.2 Å³ per formula unit, formation energy −237 kcal/mol